Bond lengths by coordination number (computed, from a machine-learned potential)

| bond | neighbours | average length, median (Å) | average length, middle 80% (Å) | crystals | example |
| --- | --- | --- | --- | --- | --- |
| Ho–Se | 6 | 2.83 | 2.81–2.85 | 34 | AgHoSe2 |
| Ho–Se | 7 | 2.95 | 2.89–2.98 | 7 | Ho6Se11 |
| Ho–Se | 8 | 2.96 | 2.91–3.03 | 4 | CuHo3SiSe7 |

* * *

CuHoSe2 polymorphs (±0.6 kcal/mol)

A) P-3m1, 84.8 Å³ per formula unit, relative energy 7.9 kcal/mol
   Ho: 6 Se at 2.83 Å
   Cu: 6 Se at 2.71 Å
   Se: 3 Cu at 2.71 Å, 3 Ho at 2.83 Å

B) P3m1, 91.1 Å³ per formula unit, relative energy 0.0 kcal/mol
   Ho: 6 Se at 2.78–2.90 Å
   Cu: 4 Se at 2.42–2.47 Å
   Se: 1 Cu at 2.42 Å, 3 Ho at 2.78 Å
   Se: 3 Cu at 2.47 Å, 3 Ho at 2.90 Å

* * *

Lowest-energy products of mixtures of solids, 0 K

Ho2Se3 + Rb = HoSe + RbHoSe2
Formation energies (kJ/mol): Ho2Se3 -1038; Rb 0; HoSe -390; RbHoSe2 -780.
ΔE = 1×(-390) + 1×(-780) − 1×(-1038) − 1×(0) = -132 ± 20 kJ/mol

Pm2S3 + Gd = GdS + 2 PmS
Formation energies (kJ/mol): Pm2S3 -1139; Gd 0; GdS -443; PmS -462.
ΔE = 1×(-443) + 2×(-462) − 1×(-1139) − 1×(0) = -228 ± 20 kJ/mol

* * *

Ho2Se3 + Yb2Se3: no products of lower energy found
OsO2 + Cr2O3: no products of lower energy found
Ac2O3 + 2 Pr ⟶ 2 Ac + Pr2O3   -32 ± 13 kJ/mol

* * *

Ho2Se3 + Al: no products of lower energy found
3 TcF4 + 4 Mo -> 3 Tc + 4 MoF3   -7.81 ± 0.4 eV
NaF + Er: no products of lower energy found
3 FeS + Cs2S -> Fe + 2 CsFeS2   -1.57 ± 0.3 eV
3 HgS + 2 Sc -> 3 Hg + Sc2S3   -9.56 ± 0.3 eV
Sb2O5 + PuO2: no products of lower energy found

* * *

Ho2Se3 + MoSe2: no products of lower energy found
Y2Se3 + Ce2Se3: no products of lower energy found
SrSe + Cd: no products of lower energy found
5 Ta2O5 + 3 Rb2O -> 2 Rb3Ta5O14   -1185 ± 60 kJ/mol
NbF5 + CeF3: no products of lower energy found
PbF4 + UF6: no products of lower energy found
OsCl4 + Th -> Os + ThCl4   -961 ± 11 kJ/mol
P3N5 + GaN: no products of lower energy found

* * *

Bond lengths by coordination number

| bond | neighbours | average length, median (Å) | average length, middle 80% (Å) | crystals | example |
| --- | --- | --- | --- | --- | --- |
| Ho(III)–Se | 6 | 2.83 | 2.81–2.85 | 19 | AgHoSe2 |

* * *

Crystal structures (±0.05 eV/atom)

Ho2SeOF2
Space group P6_3/m (No. 176), 36 atoms in the conventional cell
Cell: a = 13.242 Å, c = 3.691 Å
Ho ×6 at 0.4843 0.8818 0.2500; neighbours 3 O at 2.24 Å, 1 F at 2.39 Å, 5 Se at 2.98–3.84 Å
Ho ×6 at 0.7104 0.7659 0.2500; neighbours 1 O at 2.24 Å, 6 F at 2.33–2.40 Å, 2 Se at 3.01 Å
Se ×6 at 0.7936 0.5124 0.2500; neighbours 7 Ho at 2.98–3.84 Å
O ×6 at 0.5875 0.5727 0.2500; neighbours 4 Ho at 2.24 Å
F ×6 at 0.8988 0.7925 0.2500; neighbours 3 Ho at 2.34–2.37 Å
F ×6 at 0.6848 0.9330 0.2500; neighbours 4 Ho at 2.33–2.40 Å
Volume 93.4 Å³ per formula unit, formation energy −3.696 eV/atom
Same arrangement of atoms: Tb2SeOF2, Dy2SeOF2, Nd2SeOF2, Gd2SeOF2

Ba2FeWO6
Space group I4/mmm (No. 139), 20 atoms in the conventional cell
Cell: a = 5.730 Å, c = 8.079 Å
Ba ×4 at 0.0000 0.5000 0.2500; neighbours 12 O at 2.86 Å
Fe ×2 at 0.5000 0.5000 0.0000; neighbours 6 O at 2.11 Å
W ×2 at 0.5000 0.5000 0.5000; neighbours 6 O at 1.93 Å
O ×8 at 0.7624 0.7624 0.0000; neighbours 1 W at 1.93 Å, 1 Fe at 2.13 Å, 4 Ba at 2.86 Å
O ×4 at 0.0000 0.0000 0.2383; neighbours 1 W at 1.93 Å, 1 Fe at 2.11 Å, 4 Ba at 2.87 Å
Volume 132.6 Å³ per formula unit, formation energy −2.706 eV/atom
Same arrangement of atoms: K2CuTiF6, K2LiRuF6, Rb2KPdF6, Rb2NaTiF6

La3Pt4
Space group R-3 (No. 148), 42 atoms in the conventional cell
Cell: a = 13.826 Å, c = 5.768 Å
La ×18 at 0.1241 0.6233 0.9072; neighbours 9 Pt at 2.92–3.38 Å, 9 La at 3.58–4.58 Å
Pt ×3 at 0.6667 0.3333 0.3333; neighbours 2 Pt at 2.88 Å, 6 La at 2.99 Å
Pt ×3 at 0.0000 0.0000 0.5000; neighbours 2 Pt at 2.88 Å, 6 La at 3.04 Å
Pt ×18 at 0.1120 0.3881 0.9435; neighbours 3 Pt at 2.91–3.02 Å, 7 La at 2.92–3.38 Å
Volume 159.2 Å³ per formula unit, formation energy −1.018 eV/atom
Same arrangement of atoms: Th3Pd4, Sm3Pt4, Tm3Pt4, Nd3Pd4

V2Re2O11
Space group P2_1 (No. 4), 30 atoms in the conventional cell
Cell: a = 7.005 Å, b = 8.926 Å, c = 7.211 Å, β = 119.04 °
V ×2 at 0.2228 0.7781 0.4456; neighbours 5 O at 1.63–2.11 Å
V ×2 at 0.5629 0.5012 0.1268; neighbours 5 O at 1.64–1.99 Å
Re ×2 at 0.9977 0.4721 0.9948; neighbours 5 O at 1.68–2.32 Å
Re ×2 at 0.7061 0.8582 0.4127; neighbours 6 O at 1.75–2.23 Å
O ×2 at 0.3726 0.8418 0.7430; neighbours 2 V at 1.64–1.96 Å
O ×2 at 0.1572 0.3392 0.3108; neighbours 2 Re at 1.75–2.32 Å
O ×2 at 0.2741 0.5286 0.1118; neighbours 1 Re at 1.77 Å, 1 V at 1.99 Å
O ×2 at 0.0530 0.7899 0.1113; neighbours 1 Re at 1.76 Å, 1 V at 2.11 Å
O ×2 at 0.2443 0.5976 0.4876; neighbours 1 V at 1.63 Å, 1 Re at 2.23 Å
O ×2 at 0.8373 0.5260 0.1119; neighbours 1 Re at 1.77 Å, 1 V at 1.99 Å
O ×2 at 0.3421 0.1712 0.6872; neighbours 1 Re at 1.78 Å, 1 V at 1.92 Å
O ×2 at 0.5793 0.9649 0.1567; neighbours 1 V at 1.82 Å, 1 Re at 1.87 Å
O ×2 at 0.0282 0.3677 0.5862; neighbours 1 V at 1.84 Å, 1 Re at 1.86 Å
O ×2 at 0.4399 0.8673 0.4100; neighbours 1 V at 1.84 Å, 1 Re at 1.86 Å
O ×2 at 0.1146 0.0710 0.2326; neighbours 1 Re at 1.68 Å
Volume 197.1 Å³ per formula unit, formation energy −1.790 eV/atom

LuPdGa
Space group Pnma (No. 62), 12 atoms in the conventional cell
Cell: a = 6.703 Å, b = 4.368 Å, c = 7.527 Å
Lu ×4 at 0.9850 0.2500 0.3016; neighbours 6 Pd at 2.84–3.40 Å, 6 Ga at 3.04–3.15 Å, 6 Lu at 3.44–4.37 Å
Ga ×4 at 0.3231 0.2500 0.5751; neighbours 4 Pd at 2.55–2.68 Å, 6 Lu at 3.04–3.15 Å
Pd ×4 at 0.2219 0.2500 0.9020; neighbours 4 Ga at 2.55–2.68 Å, 6 Lu at 2.84–3.40 Å
Volume 55.1 Å³ per formula unit, formation energy −0.956 eV/atom

AgSbSe2
Space group Pm (No. 6), 4 atoms in the conventional cell
Cell: a = 4.073 Å, b = 3.989 Å, c = 5.996 Å, β = 92.12 °
Ag ×1 at 0.0221 0.5000 0.9749; neighbours 6 Se at 2.70–3.32 Å
Sb ×1 at 0.5164 0.0000 0.4591; neighbours 5 Se at 2.51–3.06 Å
Se ×1 at 0.9583 0.5000 0.5252; neighbours 2 Ag at 2.70–3.32 Å, 4 Sb at 2.71–3.06 Å
Se ×1 at 0.5032 0.0000 0.0408; neighbours 1 Sb at 2.51 Å, 4 Ag at 2.81–2.94 Å
Volume 97.3 Å³ per formula unit, formation energy −0.203 eV/atom

DyZn12
Space group I4/mmm (No. 139), 26 atoms in the conventional cell
Cell: a = 8.822 Å, c = 5.175 Å
Dy ×2 at 0.5000 0.5000 0.5000; neighbours 20 Zn at 3.12–3.38 Å
Zn ×8 at 0.7500 0.7500 0.2500; neighbours 10 Zn at 2.57–2.72 Å, 2 Dy at 3.38 Å
Zn ×8 at 0.3538 0.0000 0.0000; neighbours 9 Zn at 2.58–2.86 Å, 1 Dy at 3.12 Å
Zn ×8 at 0.7837 0.0000 0.5000; neighbours 10 Zn at 2.57–2.86 Å, 2 Dy at 3.22 Å
Volume 201.4 Å³ per formula unit, formation energy −0.188 eV/atom
Same arrangement of atoms: Be12Cr, Mg12Ce, Be12Ti, ErZn12

CrOF3
Space group P4_1 (No. 76), 20 atoms in the conventional cell
Cell: a = 5.108 Å, c = 8.818 Å
Cr ×4 at 0.0812 0.6077 0.7503; neighbours 1 O at 1.54 Å, 5 F at 1.74–2.16 Å
O ×4 at 0.8271 0.5748 0.8414; neighbours 1 Cr at 1.54 Å
F ×4 at 0.4371 0.6947 0.6279; neighbours 2 Cr at 1.83–2.16 Å
F ×4 at 0.6612 0.0718 0.8789; neighbours 1 Cr at 1.74 Å
F ×4 at 0.0669 0.1861 0.0927; neighbours 2 Cr at 1.90–1.93 Å
Volume 57.5 Å³ per formula unit, formation energy −2.243 eV/atom
Same arrangement of atoms: VOF3

* * *

LiHoSe2 polymorphs (±7 meV/atom)

1) P4/mmm, 89.7 Å³ per formula unit, energy above the lowest 82 meV/atom
   Li: 6 Se at 2.74–2.86 Å
   Ho: 6 Se at 2.74–2.86 Å
   Se: 2 Li at 2.74 Å, 4 Ho at 2.86 Å
   Se: 2 Ho at 2.74 Å, 4 Li at 2.86 Å
2) I4_1/amd, 90.6 Å³ per formula unit, energy above the lowest 15 meV/atom
   Li: 6 Se at 2.81–2.92 Å
   Ho: 6 Se at 2.81 Å
   Se: 3 Ho at 2.81 Å, 3 Li at 2.81–2.92 Å
3) R-3m, 90.0 Å³ per formula unit, energy above the lowest 0 meV/atom
   Li: 6 Se at 2.82 Å
   Ho: 6 Se at 2.83 Å
   Se: 3 Li at 2.82 Å, 3 Ho at 2.83 Å

* * *

Lowest-energy products of mixtures of solids, 0 K

2 Ho2Se3 + 3 Ce → Ho + 3 CeSe + 3 HoSe   -3.64 ± 0.5 eV
HfSe2 + Pb: no products of lower energy found
EuF2 + Pu: no products of lower energy found